## Crystal structures (calculated, ±6 kJ/mol per atom)

PtSb2
Space group Pa-3 (No. 205), 12 atoms in the conventional cell
Cell: a = 6.427 Å
Sb ×8 at 0.3748 0.1252 0.8748; neighbours 3 Pt at 2.66 Å, 1 Sb at 2.79 Å
Pt ×4 at 0.0000 0.5000 0.5000; neighbours 6 Sb at 2.66 Å
Volume 66.4 Å³ per formula unit, formation energy -157 kJ/mol

PaAs
Space group Fm-3m (No. 225), 8 atoms in the conventional cell
Cell: a = 5.752 Å
Pa ×4 at 0.5000 0.5000 0.0000; neighbours 6 As at 2.88 Å, 12 Pa at 4.07 Å
As ×4 at 0.5000 0.0000 0.0000; neighbours 6 Pa at 2.88 Å
Volume 47.6 Å³ per formula unit, formation energy -255 kJ/mol

NiCrP2O9
Space group P2_1/c (No. 14), 52 atoms in the conventional cell
Cell: a = 6.192 Å, b = 7.388 Å, c = 13.221 Å, β = 90.59 °
Cr ×4 at 0.7388 0.8593 0.3740; neighbours 6 O at 1.67–1.97 Å
Ni ×2 at 0.5000 0.5000 0.5000; neighbours 6 O at 1.84–2.13 Å
Ni ×2 at 0.0000 0.0000 0.0000; neighbours 6 O at 1.84–2.13 Å
P ×4 at 0.2517 0.8461 0.4358; neighbours 4 O at 1.49–1.59 Å
P ×4 at 0.7543 0.8685 0.1806; neighbours 4 O at 1.53–1.57 Å
O ×4 at 0.0391 0.1280 0.8822; neighbours 1 P at 1.53 Å, 1 Ni at 1.84 Å
O ×4 at 0.5467 0.8692 0.1164; neighbours 1 P at 1.53 Å, 1 Ni at 1.84 Å
O ×4 at 0.2484 0.8599 0.9703; neighbours 1 P at 1.59 Å, 2 Ni at 1.90 Å
O ×4 at 0.7490 0.6668 0.4396; neighbours 1 Cr at 1.67 Å, 2 Ni at 2.13 Å
O ×4 at 0.7567 0.7052 0.2524; neighbours 1 P at 1.53 Å, 1 Cr at 1.97 Å
O ×4 at 0.4376 0.6420 0.8624; neighbours 1 P at 1.52 Å, 1 Cr at 1.87 Å
O ×4 at 0.9552 0.3840 0.1193; neighbours 1 P at 1.49 Å, 1 Cr at 1.90 Å
O ×4 at 0.7493 0.4800 0.7635; neighbours 1 P at 1.57 Å, 1 Cr at 1.88 Å
O ×4 at 0.7122 0.4599 0.9707; neighbours 1 P at 1.51 Å, 1 Cr at 1.86 Å
Volume 151.2 Å³ per formula unit, formation energy -2341 kJ/mol

H4N2O3
Space group Pc (No. 7), 36 atoms in the conventional cell
Cell: a = 7.024 Å, b = 6.042 Å, c = 10.896 Å, β = 113.46 °
H ×2 at 0.9255 0.3105 0.7328; neighbours 1 O at 1.00 Å
H ×2 at 0.9829 0.7982 0.6669; neighbours 1 O at 1.01 Å
H ×2 at 0.2600 0.8277 0.0769; neighbours 1 N at 1.03 Å
H ×2 at 0.6186 0.2104 0.5856; neighbours 1 O at 0.98 Å
H ×2 at 0.7800 0.1828 0.5208; neighbours 1 O at 0.97 Å
H ×2 at 0.5055 0.8107 0.6568; neighbours 1 N at 1.03 Å
H ×2 at 0.9281 0.3147 0.9683; neighbours 1 O at 0.97 Å
H ×2 at 0.7875 0.4366 0.0265; neighbours 1 O at 0.97 Å
N ×2 at 0.3972 0.0871 0.6029; neighbours 1 H at 1.03 Å, 1 N at 1.24 Å
N ×2 at 0.3675 0.8947 0.6317; neighbours 1 H at 1.03 Å, 1 N at 1.24 Å
N ×2 at 0.2143 0.3664 0.8121; neighbours 2 O at 1.18–1.39 Å
N ×2 at 0.8860 0.8299 0.8006; neighbours 2 O at 1.20–1.33 Å
O ×2 at 0.0255 0.3519 0.8244; neighbours 1 H at 1.00 Å, 1 N at 1.39 Å
O ×2 at 0.0446 0.8486 0.7634; neighbours 1 H at 1.01 Å, 1 N at 1.33 Å
O ×2 at 0.3490 0.4218 0.9132; neighbours 1 N at 1.18 Å
O ×2 at 0.7450 0.2743 0.5817; neighbours 2 H at 0.97–0.98 Å
O ×2 at 0.9369 0.1281 0.4170; neighbours 1 N at 1.20 Å
O ×2 at 0.8491 0.2942 0.0226; neighbours 2 H at 0.97 Å
Volume 106.0 Å³ per formula unit, formation energy -385 kJ/mol

Li2CuNiO4
Space group I-4m2 (No. 119), 16 atoms in the conventional cell
Cell: a = 3.990 Å, c = 8.218 Å
Li ×2 at 0.5000 0.0000 0.7500; neighbours 6 O at 2.00–2.19 Å
Li ×2 at 0.5000 0.5000 0.0000; neighbours 6 O at 2.00–2.23 Å
Cu ×2 at 0.0000 0.5000 0.7500; neighbours 6 O at 1.92–2.00 Å
Ni ×2 at 0.5000 0.5000 0.5000; neighbours 6 O at 1.87–2.00 Å
O ×4 at 0.0000 0.5000 0.5167; neighbours 1 Cu at 1.92 Å, 2 Ni at 2.00 Å, 3 Li at 2.00–2.19 Å
O ×4 at 0.5000 0.5000 0.7281; neighbours 1 Ni at 1.87 Å, 2 Cu at 2.00 Å, 3 Li at 2.00–2.23 Å
Volume 65.4 Å³ per formula unit, formation energy -1049 kJ/mol

Mn4O7F
Space group Cc (No. 9), 48 atoms in the conventional cell
Cell: a = 8.663 Å, b = 9.699 Å, c = 6.832 Å, β = 128.28 °
Mn ×4 at 0.0523 0.7504 0.8552; neighbours 4 O at 1.90–1.94 Å, 2 F at 1.99–2.04 Å
Mn ×4 at 0.6982 0.5015 0.1439; neighbours 6 O at 1.89–1.93 Å
Mn ×4 at 0.1856 0.5115 0.6377; neighbours 5 O at 1.79–1.97 Å, 1 F at 1.88 Å, 1 Mn at 2.80 Å
Mn ×4 at 0.0531 0.7536 0.3526; neighbours 6 O at 1.87–1.96 Å, 1 Mn at 2.80 Å
O ×4 at 0.0718 0.1647 0.6197; neighbours 3 Mn at 1.87–1.90 Å
O ×4 at 0.0619 0.6670 0.6093; neighbours 3 Mn at 1.79–1.91 Å
O ×4 at 0.6900 0.4144 0.8907; neighbours 3 Mn at 1.89–1.91 Å
O ×4 at 0.9508 0.0875 0.8878; neighbours 3 Mn at 1.87–1.97 Å
O ×4 at 0.7968 0.3339 0.6116; neighbours 3 Mn at 1.89–1.96 Å
O ×4 at 0.9520 0.4198 0.3882; neighbours 3 Mn at 1.88–1.94 Å
O ×4 at 0.1839 0.4131 0.8843; neighbours 3 Mn at 1.87–1.94 Å
F ×4 at 0.3037 0.6458 0.1190; neighbours 3 Mn at 1.88–2.04 Å
Volume 112.7 Å³ per formula unit, formation energy -2221 kJ/mol

LiCo2OF5
Space group Pc (No. 7), 36 atoms in the conventional cell
Cell: a = 4.948 Å, b = 4.516 Å, c = 16.603 Å, β = 90.83 °
Li ×2 at 0.7402 0.2323 0.3890; neighbours 5 F at 1.92–2.05 Å, 1 O at 2.29 Å
Li ×2 at 0.2585 0.2316 0.6144; neighbours 5 F at 1.94–2.04 Å, 1 O at 2.11 Å
Co ×2 at 0.2284 0.2761 0.2828; neighbours 1 O at 1.76 Å, 5 F at 1.94–2.04 Å
Co ×2 at 0.7637 0.2769 0.0591; neighbours 1 O at 1.70 Å, 5 F at 1.96–2.11 Å
Co ×2 at 0.7637 0.2655 0.7178; neighbours 2 O at 1.79–1.93 Å, 4 F at 1.97–2.05 Å
Co ×2 at 0.2507 0.2495 0.9503; neighbours 6 F at 1.89–1.94 Å
O ×2 at 0.9354 0.5026 0.7879; neighbours 2 Co at 1.76–1.79 Å, 1 Li at 2.29 Å
O ×2 at 0.8992 0.4769 0.6258; neighbours 2 Co at 1.70–1.93 Å, 1 Li at 2.11 Å
F ×2 at 0.9252 0.4746 0.9585; neighbours 2 Co at 1.91–2.06 Å, 1 Li at 1.97 Å
F ×2 at 0.4097 0.4800 0.0357; neighbours 2 Co at 1.92–2.01 Å, 1 Li at 2.00 Å
F ×2 at 0.4183 0.5221 0.2059; neighbours 2 Co at 1.94–1.97 Å, 1 Li at 2.03 Å
F ×2 at 0.4147 0.4933 0.3744; neighbours 2 Co at 1.90–2.02 Å, 1 Li at 2.01 Å
F ×2 at 0.5781 0.9678 0.4652; neighbours 2 Co at 1.91–2.11 Å, 1 Li at 1.92 Å
F ×2 at 0.0805 0.9781 0.5345; neighbours 2 Co at 1.94–1.99 Å, 1 Li at 1.95 Å
F ×2 at 0.5657 0.0283 0.2906; neighbours 2 Co at 2.01–2.05 Å, 1 Li at 2.05 Å
F ×2 at 0.0800 0.0019 0.7047; neighbours 2 Co at 1.94–1.98 Å, 1 Li at 2.04 Å
F ×2 at 0.5926 0.9873 0.1300; neighbours 1 Li at 1.94 Å, 2 Co at 1.96–2.03 Å
F ×2 at 0.0951 0.9898 0.8734; neighbours 2 Co at 1.89–2.04 Å, 1 Li at 2.04 Å
Volume 92.8 Å³ per formula unit, formation energy -1862 kJ/mol

Nb5Te4
Space group I4/m (No. 87), 18 atoms in the conventional cell
Cell: a = 10.287 Å, c = 3.653 Å
Nb ×2 at 0.5000 0.5000 0.5000; neighbours 10 Nb at 2.95–3.65 Å, 4 Te at 3.01 Å
Nb ×8 at 0.3109 0.3779 0.0000; neighbours 5 Te at 2.76–2.83 Å, 8 Nb at 2.95–3.65 Å
Te ×8 at 0.0585 0.2862 0.0000; neighbours 6 Nb at 2.76–3.01 Å
Volume 193.3 Å³ per formula unit, formation energy -433 kJ/mol